Mg14SiCO16 polymorphs (calculated, ±7 meV/atom)

a) Pm, 293.4 Å³ per formula unit, energy above the lowest 0 meV/atom; a = 4.158 Å, b = 8.453 Å, c = 8.349 Å, β = 90.1 °
   Mg: 6 O at 1.93–2.44 Å
   Si: 5 O at 1.64–1.96 Å
   C: 1 O at 1.49 Å
   O: 0 to 1 Si at 1.64–1.96 Å, 4 to 6 Mg at 1.93–2.44 Å, 0 to 1 C at 1.49 Å
b) Cm, 304.3 Å³ per formula unit, energy above the lowest 42 meV/atom; a = 12.105 Å, b = 12.017 Å, c = 4.184 Å, β = 90.6 °
   Mg: 5 to 7 O at 1.86–2.56 Å
   Si: 5 O at 1.71–1.80 Å
   C: 1 O at 1.32 Å
   O: 0 to 1 Si at 1.71–1.80 Å, 3 to 6 Mg at 1.86–2.56 Å, 0 to 1 C at 1.32 Å

---

Mg14SiSn polymorphs (±2 kcal/mol)

a) Amm2, 351.7 Å³ per formula unit, relative energy 5.1 kcal/mol; a = 10.140 Å, b = 6.412 Å, c = 10.820 Å
   Mg: 8 to 12 Mg at 3.08–3.28 Å, 0 to 1 Si at 3.03–3.05 Å, 0 to 2 Sn at 3.07–3.20 Å
   Si: 8 Mg at 3.03–3.05 Å
   Sn: 10 Mg at 3.07–3.20 Å
b) P-6m2, 348.2 Å³ per formula unit, relative energy 0.0 kcal/mol; a = 6.271 Å, c = 10.224 Å
   Mg: 10 to 12 Mg at 3.08–3.20 Å, 0 to 2 Sn at 3.14–3.19 Å, 0 to 2 Si at 3.06–3.14 Å
   Si: 12 Mg at 3.06–3.14 Å
   Sn: 12 Mg at 3.14–3.19 Å

---

Mg14SnBi polymorphs

a) P-6m2, 367.0 Å³ per formula unit, energy above the lowest 0.0 kcal/mol
   Mg: 10 to 12 Mg at 3.12–3.25 Å, 0 to 2 Sn at 3.17 Å, 0 to 2 Bi at 3.18–3.25 Å
   Sn: 12 Mg at 3.17 Å
   Bi: 12 Mg at 3.18–3.25 Å
b) Amm2, 371.9 Å³ per formula unit, energy above the lowest 8.1 kcal/mol
   Mg: 8 to 12 Mg at 3.14–3.32 Å, 0 to 2 Bi at 3.16–3.25 Å, 0 to 2 Sn at 3.16–3.22 Å
   Sn: 10 Mg at 3.16–3.22 Å, 2 Bi at 3.28 Å
   Bi: 10 Mg at 3.16–3.25 Å, 2 Sn at 3.28 Å

---

Mg14SnC polymorphs (±10 kJ/mol)

a) P1, 353.7 Å³ per formula unit, relative energy 0.0 kJ/mol; a = 6.247 Å, b = 7.247 Å, c = 8.065 Å, α = 94.7 °, β = 92.1 °, γ = 103.3 °
   Mg: 9 to 11 Mg at 2.91–3.49 Å, 0 to 2 Sn at 3.04–3.34 Å, 0 to 1 C at 2.17–2.20 Å
   Sn: 12 Mg at 3.04–3.34 Å
   C: 6 Mg at 2.17–2.20 Å

b) Cm, 354.9 Å³ per formula unit, relative energy 0.6 kJ/mol; a = 10.919 Å, b = 6.263 Å, c = 10.378 Å, β = 90.4 °
   Mg: 9 to 12 Mg at 3.05–3.27 Å, 0 to 2 Sn at 3.10–3.19 Å, 0 to 1 C at 2.17–2.21 Å
   Sn: 11 Mg at 3.10–3.19 Å
   C: 6 Mg at 2.17–2.21 Å